## Mixtures of solids and their lowest-energy products at 0 K (computed, machine-learned potential)

Dy2O3 + Li: no products of lower energy found

NdI3 + AgI: no products of lower energy found

RuTe2 + Ho2Te3: no products of lower energy found

TcS2 + U -> Tc + US2
Formation energies (kJ/mol): TcS2 -200; U 0; Tc 0; US2 -530.
ΔE = 1×(0) + 1×(-530) − 1×(-200) − 1×(0) = -330 ± 30 kJ/mol

Cs2S + MnS -> Cs2MnS2
Formation energies (kJ/mol): Cs2S -361.1; MnS -218.6; Cs2MnS2 -660.4.
ΔE = 1×(-660.4) − 1×(-361.1) − 1×(-218.6) ≈ -81 ± 11 kJ/mol

MnTe + RuTe2: no products of lower energy found

---

## Relaxed crystal structures (±3 kJ/mol per atom)

Dy5Ti5O17
Space group Pmn2_1 (No. 31), 54 atoms in the conventional cell
Cell: a = 3.811 Å, b = 5.392 Å, c = 30.937 Å
Dy ×2 at 0.5000 0.1584 0.0140
Dy ×2 at 0.5000 0.6857 0.6992
Dy ×2 at 0.5000 0.2758 0.7935
Dy ×2 at 0.5000 0.3405 0.5766
Dy ×2 at 0.5000 0.8147 0.8918
Ti ×2 at 0.5000 0.7650 0.2048
Ti ×2 at 0.5000 0.2422 0.2950
Ti ×2 at 0.5000 0.7357 0.3839
Ti ×2 at 0.5000 0.2864 0.4718
Ti ×2 at 0.0000 0.7841 0.6185
O ×2 at 0.5000 0.2509 0.7156
O ×2 at 0.5000 0.7315 0.7931
O ×2 at 0.5000 0.2409 0.8728
O ×2 at 0.5000 0.4355 0.0687
O ×2 at 0.5000 0.9370 0.0852
O ×2 at 0.5000 0.7769 0.9662
O ×2 at 0.5000 0.5524 0.1590
O ×2 at 0.5000 0.0780 0.1778
O ×2 at 0.5000 0.9338 0.2653
O ×2 at 0.5000 0.4396 0.2409
O ×2 at 0.0000 0.9249 0.8490
O ×2 at 0.0000 0.4318 0.8251
O ×2 at 0.0000 0.4346 0.0052
O ×2 at 0.0000 0.9342 0.0215
O ×2 at 0.0000 0.0453 0.9297
O ×2 at 0.0000 0.5694 0.9127
O ×2 at 0.0000 0.2778 0.1243
Volume 317.8 Å³ per formula unit, formation energy -9292 kJ/mol

Dy2Ti2O7
Space group P1 (No. 1), 66 atoms in the conventional cell
Cell: a = 7.096 Å, b = 7.203 Å, c = 17.551 Å, α = 90.27 °, β = 90.69 °, γ = 119.07 °
Dy: neighbours 6 to 9 O at 2.15–3.18 Å
Ti: neighbours 5 to 6 O at 1.78–2.70 Å
O: neighbours 1 to 3 Ti at 1.78–2.70 Å, 1 to 4 Dy at 2.15–3.18 Å
Volume 130.7 Å³ per formula unit, formation energy -3764 kJ/mol

DyVO4
Space group I4_1/a (No. 88), 24 atoms in the conventional cell, origin choice 2
Cell: a = 5.019 Å, c = 11.206 Å
Dy ×4 at 0.5000 0.7500 0.1250
V ×4 at 0.0000 0.2500 0.1250
O ×16 at 0.1438 0.5047 0.2058
Volume 70.6 Å³ per formula unit, formation energy -1843 kJ/mol
Same arrangement of atoms: SrMoO4, ThGeO4, LaAsO4, SmVO4

DyVO3
Space group Pnma (No. 62), 20 atoms in the conventional cell
Cell: a = 5.647 Å, b = 7.525 Å, c = 5.254 Å
Dy ×4 at 0.5704 0.7500 0.5195
V ×4 at 0.5000 0.5000 0.0000
O ×8 at 0.1912 0.4442 0.1938
O ×4 at 0.0416 0.2500 0.6109
Volume 55.8 Å³ per formula unit, formation energy -1583 kJ/mol

Dy2V2O7
Space group Fd-3m (No. 227), 88 atoms in the conventional cell, origin choice 2
Cell: a = 9.978 Å
Dy ×16 at 0.0000 0.7500 0.2500
V ×16 at 0.0000 0.2500 0.2500
O ×48 at 0.6250 0.4193 0.1250
O ×8 at 0.3750 0.8750 0.8750
Volume 124.2 Å³ per formula unit, formation energy -3388 kJ/mol
Same arrangement of atoms: Y2Mn2O7, Eu2Mn2O7, La2Pr2O7, Pr2Sn2O7

Dy2W2O9
Space group P-1 (No. 2), 26 atoms in the conventional cell
Cell: a = 6.645 Å, b = 6.991 Å, c = 7.266 Å, α = 70.86 °, β = 84.75 °, γ = 82.82 °
Dy ×2 at 0.1480 0.2632 0.1565
Dy ×2 at 0.6168 0.2820 0.3822
W ×2 at 0.2748 0.7356 0.0555
W ×2 at 0.8411 0.7919 0.3644
O ×2 at 0.4940 0.2397 0.0938
O ×2 at 0.8515 0.0693 0.2177
O ×2 at 0.8159 0.4308 0.0902
O ×2 at 0.3270 0.5064 0.2535
O ×2 at 0.9650 0.7406 0.1398
O ×2 at 0.2660 0.9378 0.1561
O ×2 at 0.3161 0.0908 0.4573
O ×2 at 0.6343 0.6433 0.3739
O ×2 at 0.9595 0.3045 0.4676
Volume 158.0 Å³ per formula unit, formation energy -3693 kJ/mol

---

## Median bond lengths in relaxed crystals

- Dy(III)–O: neighbours 4, average length, median 2.15 Å, average length, middle 80% 2.15–2.16 Å, crystals 4, example Rb3DyO3
- Dy(III)–O: neighbours 6, average length, median 2.29 Å, average length, middle 80% 2.25–2.31 Å, crystals 32, example NaDyO2
- Dy(III)–O: neighbours 7, average length, median 2.36 Å, average length, middle 80% 2.33–2.39 Å, crystals 9, example Dy2O3
- Dy(III)–O: neighbours 8, average length, median 2.38 Å, average length, middle 80% 2.34–2.41 Å, crystals 15, example Dy2Zr2O7

---

## Mixtures of solids and their lowest-energy products at 0 K

2 Dy2O3 + 4 CrO3 → O2 + 4 DyCrO4
Formation energies (kcal/mol): Dy2O3 -447; CrO3 -140; O2 0; DyCrO4 -380.
ΔE = 1×(0) + 4×(-380) − 2×(-447) − 4×(-140) = -66 ± 12 kcal/mol

ThI4 + Cr: no products of lower energy found

PbI2 + FeI2: no products of lower energy found

YCl3 + Hg2Cl2: no products of lower energy found

---

## Relaxed crystal structures (±0.03 eV/atom)

DyScO3
Space group Pnma (No. 62), 20 atoms in the conventional cell
Cell: a = 5.705 Å, b = 7.890 Å, c = 5.418 Å
Dy ×4 at 0.5623 0.2500 0.9805; neighbours 8 O at 2.23–2.85 Å
Sc ×4 at 0.0000 0.0000 0.0000; neighbours 6 O at 2.08–2.11 Å
O ×8 at 0.8059 0.0670 0.6909; neighbours 2 Sc at 2.08–2.10 Å, 3 Dy at 2.26–2.85 Å
O ×4 at 0.0566 0.7500 0.8724; neighbours 2 Sc at 2.11 Å, 2 Dy at 2.23–2.32 Å
Volume 61.0 Å³ per formula unit, formation energy -3.935 eV/atom

Dy2Se3O12
Space group Pbcn (No. 60), 68 atoms in the conventional cell
Cell: a = 13.005 Å, b = 9.610 Å, c = 9.638 Å
Dy ×8 at 0.1193 0.2493 0.4604; neighbours 6 O at 2.22–2.26 Å
Se ×4 at 0.0000 0.0275 0.7500; neighbours 4 O at 1.62 Å
Se ×8 at 0.1475 0.4026 0.1198; neighbours 4 O at 1.62 Å
O ×8 at 0.0318 0.6553 0.5934; neighbours 1 Se at 1.62 Å, 1 Dy at 2.23 Å
O ×8 at 0.0494 0.8749 0.1302; neighbours 1 Se at 1.62 Å, 1 Dy at 2.22 Å
O ×8 at 0.0903 0.0694 0.3151; neighbours 1 Se at 1.62 Å, 1 Dy at 2.26 Å
O ×8 at 0.1494 0.4293 0.6032; neighbours 1 Se at 1.62 Å, 1 Dy at 2.24 Å
O ×8 at 0.1852 0.3632 0.2758; neighbours 1 Se at 1.63 Å, 1 Dy at 2.26 Å
O ×8 at 0.2236 0.3323 0.0060; neighbours 1 Se at 1.62 Å, 1 Dy at 2.23 Å
Volume 301.1 Å³ per formula unit, formation energy -1.819 eV/atom

DySeO3
Space group P2_1/c (No. 14), 40 atoms in the conventional cell
Cell: a = 5.920 Å, b = 12.261 Å, c = 8.895 Å, β = 105.48 °
Dy ×4 at 0.7595 0.5633 0.0832; neighbours 7 O at 2.17–2.44 Å
Dy ×4 at 0.6409 0.2446 0.1620; neighbours 6 O at 2.09–2.48 Å
Se ×4 at 0.9498 0.8408 0.9787; neighbours 3 O at 1.69–1.71 Å
Se ×4 at 0.6398 0.9895 0.1811; neighbours 2 O at 1.76–1.79 Å
O ×4 at 0.0261 0.1804 0.2050; neighbours 1 Se at 1.70 Å, 2 Dy at 2.34–2.44 Å
O ×4 at 0.8677 0.9843 0.3551; neighbours 1 Se at 1.76 Å, 2 Dy at 2.34–2.36 Å
O ×4 at 0.7930 0.2772 0.4296; neighbours 1 Se at 1.71 Å, 2 Dy at 2.34–2.48 Å
O ×4 at 0.7470 0.7533 0.4902; neighbours 1 Se at 1.69 Å, 2 Dy at 2.34–2.39 Å
O ×4 at 0.5946 0.4055 0.0823; neighbours 3 Dy at 2.09–2.25 Å
O ×4 at 0.5473 0.5914 0.2737; neighbours 1 Se at 1.79 Å, 2 Dy at 2.33–2.39 Å
Volume 77.8 Å³ per formula unit, formation energy -2.347 eV/atom

---

## Relaxed crystal structures (±0.7 kcal/mol per atom)

DyO3
Space group P-1 (No. 2), 8 atoms in the conventional cell
Cell: a = 4.056 Å, b = 4.064 Å, c = 6.306 Å, α = 71.57 °, β = 89.56 °, γ = 89.72 °
Dy ×2 at 0.2572 0.3376 0.3235; neighbours 10 O at 2.21–2.78 Å
O ×2 at 0.7522 0.2334 0.5319; neighbours 4 Dy at 2.21–2.39 Å
O ×2 at 0.7355 0.5938 0.0883; neighbours 1 O at 1.36 Å, 3 Dy at 2.46–2.61 Å
O ×2 at 0.7057 0.2637 0.0838; neighbours 1 O at 1.36 Å, 3 Dy at 2.43–2.78 Å
Volume 49.3 Å³ per formula unit, formation energy -209 kcal/mol

Dy2O3
Space group P-4m2 (No. 115), 5 atoms in the conventional cell
Cell: a = 3.756 Å, c = 5.476 Å
Dy ×2 at 0.0000 0.5000 0.7851; neighbours 6 O at 2.22–2.44 Å
O ×1 at 0.5000 0.5000 0.0000; neighbours 4 Dy at 2.22 Å
O ×1 at 0.0000 0.0000 0.0000; neighbours 4 Dy at 2.22 Å
O ×1 at 0.5000 0.5000 0.5000; neighbours 4 Dy at 2.44 Å
Volume 77.3 Å³ per formula unit, formation energy -418 kcal/mol
Same arrangement of atoms: Tb2O3, Gd2O3, Ho2O3

DyO2
Space group Immm (No. 71), 12 atoms in the conventional cell
Cell: a = 3.441 Å, b = 4.229 Å, c = 11.039 Å
Dy ×4 at 0.0000 0.0000 0.3495; neighbours 8 O at 2.21–2.51 Å
O ×4 at 0.5000 0.8200 0.5000; neighbours 1 O at 1.52 Å, 4 Dy at 2.51 Å
O ×4 at 0.0000 0.5000 0.2767; neighbours 4 Dy at 2.21–2.26 Å
Volume 40.2 Å³ per formula unit, formation energy -220 kcal/mol

DyP2O2
Space group P1 (No. 1), 20 atoms in the conventional cell
Cell: a = 6.458 Å, b = 6.884 Å, c = 8.688 Å, α = 102.49 °, β = 111.24 °, γ = 104.37 °
Dy ×1 at 0.0798 0.9246 0.2687; neighbours 6 O at 2.15–2.81 Å
Dy ×1 at 0.3699 0.6134 0.5348; neighbours 5 O at 2.17–2.40 Å, 2 P at 3.33–3.70 Å
Dy ×1 at 0.8422 0.0587 0.8737; neighbours 4 O at 2.15–2.42 Å, 2 P at 3.13–3.22 Å
Dy ×1 at 0.3987 0.8722 0.0071; neighbours 5 O at 2.15–3.15 Å, 1 P at 2.83 Å
P ×1 at 0.5121 0.3435 0.8084; neighbours 2 P at 2.16 Å, 2 Dy at 3.22–3.33 Å
P ×1 at 0.2406 0.0304 0.7090; neighbours 1 O at 1.63 Å, 2 P at 2.16–2.20 Å
P ×1 at 0.5705 0.2071 0.3805; neighbours 1 O at 1.61 Å, 2 P at 2.20–2.25 Å
P ×1 at 0.8925 0.3254 0.6309; neighbours 2 P at 2.16–2.20 Å, 2 Dy at 3.13–3.70 Å
P ×1 at 0.8852 0.0077 0.5287; neighbours 1 O at 1.62 Å, 2 P at 2.16–2.20 Å
P ×1 at 0.7839 0.3613 0.2561; neighbours 1 O at 1.63 Å, 2 P at 2.25–2.28 Å
P ×1 at 0.5303 0.4721 0.0665; neighbours 1 O at 1.58 Å, 3 P at 2.17–2.28 Å
P ×1 at 0.1935 0.4919 0.0577; neighbours 1 O at 1.65 Å, 1 P at 2.19 Å, 1 Dy at 2.83 Å
O ×1 at 0.5213 0.8036 0.8098; neighbours 3 Dy at 2.15–2.17 Å
O ×1 at 0.2775 0.9087 0.5432; neighbours 1 P at 1.63 Å, 2 Dy at 2.25–2.30 Å
O ×1 at 0.3626 0.2909 0.3915; neighbours 1 P at 1.61 Å, 2 Dy at 2.28–2.44 Å
O ×1 at 0.0942 0.9393 0.0283; neighbours 3 Dy at 2.15–2.19 Å
O ×1 at 0.7263 0.8420 0.5856; neighbours 1 P at 1.62 Å, 2 Dy at 2.27–2.35 Å
O ×1 at 0.7808 0.1425 0.1358; neighbours 1 P at 1.63 Å, 3 Dy at 2.37–2.81 Å
O ×1 at 0.6927 0.7141 0.1336; neighbours 1 P at 1.58 Å, 2 Dy at 2.25–2.46 Å
O ×1 at 0.2453 0.6504 0.2500; neighbours 1 P at 1.65 Å, 3 Dy at 2.39–3.15 Å
Volume 82.0 Å³ per formula unit, formation energy -231 kcal/mol